# Crystal structures (computed, machine-learned potential, ±0.03 eV/atom)

IrTe6I3
Space group R-3c (No. 167), 60 atoms in the conventional cell
Cell: a = 15.181 Å, c = 9.937 Å
Te ×36; neighbours 1 Ir at 2.67 Å, 1 I at 3.07 Å
Ir ×6; neighbours 6 Te at 2.67 Å
I ×18; neighbours 2 Te at 3.07 Å
Volume 330.6 Å³ per formula unit, formation energy -0.180 eV/atom
Same arrangement of atoms: RhTe6I3, RhTe6Br3, IrTe6Br3, IrTe6Cl3

---

Y3IrI3
Space group P2_1/m (No. 11), 14 atoms in the conventional cell
Cell: a = 8.641 Å, b = 4.208 Å, c = 12.022 Å, β = 94.50 °
Y ×2; neighbours 3 I at 3.18–3.25 Å
Y ×2; neighbours 5 I at 3.09–3.38 Å
Y ×2; neighbours 4 I at 3.25–3.42 Å
Ir ×2; neighbours 2 Ir at 3.13 Å
I ×2; neighbours 5 Y at 3.25–3.42 Å
I ×2; neighbours 3 Y at 3.09–3.25 Å
I ×2; neighbours 4 Y at 3.18–3.38 Å
Volume 217.9 Å³ per formula unit, formation energy -1.269 eV/atom

---

K4La6OsI14
Space group P4/mnc (No. 128), 50 atoms in the conventional cell
Cell: a = 9.959 Å, c = 21.714 Å
K ×8; neighbours 8 I at 3.48–4.27 Å
La ×4; neighbours 5 I at 3.30–3.35 Å
La ×8; neighbours 5 I at 3.22–3.34 Å
Os ×2
I ×4; neighbours 1 La at 3.35 Å, 4 K at 3.74 Å
I ×16; neighbours 2 La at 3.22–3.30 Å, 3 K at 3.48–4.27 Å
I ×8; neighbours 3 La at 3.24–3.34 Å
Volume 1076.8 Å³ per formula unit, formation energy -1.516 eV/atom

---

K4LiIO6
Space group Pbca (No. 61), 96 atoms in the conventional cell
Cell: a = 9.943 Å, b = 11.130 Å, c = 13.130 Å
K ×8; neighbours 9 O at 2.69–3.51 Å
K ×8; neighbours 8 O at 2.59–3.34 Å, 1 I at 3.38 Å
K ×8; neighbours 6 O at 2.50–2.85 Å, 1 I at 3.26 Å
K ×8; neighbours 7 O at 2.62–3.32 Å
Li ×8; neighbours 4 O at 1.91–1.98 Å
I ×8; neighbours 6 O at 1.88–1.90 Å, 2 K at 3.26–3.38 Å
O ×8; neighbours 1 I at 1.90 Å, 1 Li at 1.98 Å, 5 K at 2.66–2.92 Å
O ×8; neighbours 1 I at 1.89 Å, 1 Li at 1.91 Å, 5 K at 2.59–3.51 Å
O ×8; neighbours 1 I at 1.90 Å, 1 Li at 1.91 Å, 4 K at 2.62–3.34 Å
O ×8; neighbours 1 I at 1.90 Å, 1 Li at 1.96 Å, 5 K at 2.69–3.43 Å
O ×8; neighbours 1 I at 1.88 Å, 5 K at 2.50–3.32 Å
O ×8; neighbours 1 I at 1.88 Å, 6 K at 2.63–3.39 Å
Volume 181.6 Å³ per formula unit, formation energy -1.510 eV/atom